# Crystal structures (calculated, from a machine-learned potential, ±6 kJ/mol per atom)

Zr5Pb3Te
Space group P6_3/mcm (No. 193), 18 atoms in the conventional cell
Cell: a = 8.746 Å, c = 6.121 Å
Zr ×4 at 0.3333 0.6667 0.5000
Zr ×6 at 0.7228 0.0000 0.2500
Te ×2 at 0.0000 0.0000 0.5000
Pb ×6 at 0.3886 0.0000 0.2500
Volume 202.7 Å³ per formula unit, formation energy −481 kJ/mol
Same arrangement of atoms: Zr5AlPb3

Th5Pb4
Space group P6_3/mcm (No. 193), 18 atoms in the conventional cell
Cell: a = 9.704 Å, c = 6.566 Å
Th ×4 at 0.6667 0.3333 0.0000
Th ×6 at 0.7209 0.7209 0.7500
Pb ×2 at 0.0000 0.0000 0.0000
Pb ×6 at 0.3820 0.3820 0.7500
Volume 267.8 Å³ per formula unit, formation energy −516 kJ/mol
Same arrangement of atoms: Hf5Sn4, Zr5Al4, Zr5Sn4, Nb5Ga4

Th3Pb
Space group Pm-3m (No. 221), 4 atoms in the conventional cell
Cell: a = 4.936 Å
Th ×3 at 0.0000 0.5000 0.5000
Pb ×1 at 0.0000 0.0000 0.0000
Volume 120.3 Å³ per formula unit, formation energy −112 kJ/mol
Same arrangement of atoms: La3Hf, Pr3In, Gd3Au

ThPb
Space group I4_1/amd (No. 141), 8 atoms in the conventional cell, origin choice 2
Cell: a = 4.621 Å, c = 11.096 Å
Th ×4 at 0.5000 0.7500 0.8750
Pb ×4 at 0.5000 0.2500 0.6250
Volume 59.2 Å³ per formula unit, formation energy −86 kJ/mol
Same arrangement of atoms: UPb